# Crystal structures of LiBaP (computed, ±7 meV/atom)

A) P6_3/mmc, 75.0 Å³ per formula unit, relative energy 0 meV/atom; a = 4.482 Å, c = 8.622 Å
   Ba (0.000, 0.000, 0.000): 6 P at 3.37 Å, 6 Li at 3.37 Å, 8 Ba at 4.31–4.48 Å
   Li (0.333, 0.667, 0.250): 3 P at 2.59 Å, 6 Ba at 3.37 Å
   P (0.333, 0.667, 0.750): 3 Li at 2.59 Å, 6 Ba at 3.37 Å

B) P-6m2, 74.2 Å³ per formula unit, relative energy 43 meV/atom; a = 4.383 Å, c = 4.460 Å
   Ba (0.667, 0.333, 0.500): 6 P at 3.37 Å, 6 Li at 3.37 Å, 8 Ba at 4.38–4.46 Å
   Li (0.000, 0.000, 0.000): 3 P at 2.53 Å, 6 Ba at 3.37 Å
   P (0.333, 0.667, 0.000): 3 Li at 2.53 Å, 6 Ba at 3.37 Å

---

# Crystal structures of Ba6MgP6O21

a) P1, 560.0 Å³ per formula unit, relative energy 5 meV/atom
   Ba: 8 to 10 O at 2.61–3.61 Å
   Mg: 4 O at 2.12–2.18 Å
   P: 4 O at 1.51–1.64 Å
   O: 1 to 2 P at 1.51–1.64 Å, 1 to 3 Ba at 2.61–3.61 Å, 0 to 1 Mg at 2.12–2.18 Å
b) Amm2, 548.4 Å³ per formula unit, relative energy 0 meV/atom
   Ba: 9 to 11 O at 2.70–3.32 Å
   Mg: 2 O at 2.05 Å
   P: 4 O at 1.51–1.62 Å
   O: 1 to 2 P at 1.51–1.62 Å, 1 to 3 Ba at 2.70–3.32 Å, 0 to 1 Mg at 2.05 Å
c) Pm, 559.8 Å³ per formula unit, relative energy 6 meV/atom
   Ba: 8 to 10 O at 2.67–3.51 Å
   Mg: 4 O at 2.11–2.19 Å
   P: 4 O at 1.51–1.62 Å
   O: 1 to 2 P at 1.51–1.62 Å, 0 to 1 Mg at 2.11–2.19 Å, 2 to 3 Ba at 2.67–3.51 Å

---

# BaT2P2 in I4/mmm (No. 139): T = Mn, Fe, Ni and Zn (±0.05 eV/atom)

| compound | a (Å) | c (Å) | volume per formula unit (Å³) | T–P distance (Å) | formation energy (eV/atom) |
| --- | --- | --- | --- | --- | --- |
| BaMn2P2 | 4.037 | 13.014 | 106.0 | 2.46 | -0.941 |
| BaFe2P2 | 3.824 | 12.256 | 89.6 | 2.23 | -0.831 |
| BaNi2P2 | 3.907 | 11.911 | 90.9 | 2.25 | -0.848 |
| BaZn2P2 | 4.001 | 13.130 | 105.1 | 2.48 | -0.818 |

---

# Ba sulfides (±0.03 eV per atom of the compound)

compound,S per Ba,formation energy per Ba (eV),formation energy per S (eV)
BaS,1.00,-4.91,-4.91
BaS2,2.00,-5.13,-2.57
BaS3,3.00,-5.29,-1.76

BaS + S -> BaS2: -0.23 ± 0.1 eV, or -0.23 per S
BaS2 + S -> BaS3: -0.16 ± 0.14 eV, or -0.16 per S

---

# Reactions of solids, 0 K

3 BaS + 2 ScI3 = 3 BaI2 + Sc2S3
Formation energies (eV): BaS -4.907; ScI3 -5.196; BaI2 -6.325; Sc2S3 -11.074.
ΔE = 3×(-6.325) + 1×(-11.074) − 3×(-4.907) − 2×(-5.196) ≈ -4.94 ± 0.3 eV

3 CaSe + 2 GdBr3 = 3 CaBr2 + Gd2Se3
Formation energies (eV): CaSe -4.628; GdBr3 -8.402; CaBr2 -6.963; Gd2Se3 -10.823.
ΔE = 3×(-6.963) + 1×(-10.823) − 3×(-4.628) − 2×(-8.402) ≈ -1.02 ± 0.4 eV

Ga2O3 + Gd2Te3 = Ga2Te3 + Gd2O3
Formation energies (eV): Ga2O3 -11.39; Gd2Te3 -8.19; Ga2Te3 -2.04; Gd2O3 -19.06.
ΔE = 1×(-2.04) + 1×(-19.06) − 1×(-11.39) − 1×(-8.19) = -1.52 ± 0.3 eV

---

# Crystal structures of Ba3P2S8 (±7 meV/atom)

A) P-3m1, 324.3 Å³ per formula unit, energy above the lowest 7 meV/atom; a = 6.592 Å, c = 8.618 Å
   Ba: 10 to 12 S at 3.05–3.81 Å
   P: 4 S at 2.01–2.04 Å
   S: 1 P at 2.01–2.04 Å, 4 Ba at 3.05–3.81 Å
B) P2_1/c, 328.6 Å³ per formula unit, energy above the lowest 0 meV/atom; a = 17.241 Å, b = 6.563 Å, c = 11.617 Å, β = 90.1 °
   Ba: 10 S at 3.15–3.87 Å
   P: 4 S at 2.02–2.05 Å
   S: 1 P at 2.02–2.05 Å, 3 to 4 Ba at 3.15–3.87 Å